# Median bond lengths in relaxed crystals (calculated, machine-learned potential)

| bond | neighbours | average length, median (Å) | average length, middle 80% (Å) | crystals | example |
| --- | --- | --- | --- | --- | --- |
| Mn(III)–F | 5 | 1.91 | 1.88–1.96 | 4 | Li2MnF5 |
| Mn(III)–F | 6 | 1.95 | 1.93–1.98 | 59 | K2LiMnF6 |

# Li4Mn3F10 polymorphs (±7 meV/atom)

a) P-1, 185.3 Å³ per formula unit, energy above the lowest 27 meV/atom; a = 5.018 Å, b = 8.496 Å, c = 9.335 Å, α = 98.8 °, β = 100.9 °, γ = 104.1 °
   Li: 4 to 6 F at 1.83–2.29 Å
   Mn: 6 F at 2.02–2.41 Å
   F: 0 to 4 Li at 1.83–2.29 Å, 1 to 3 Mn at 2.02–2.41 Å

b) Pbca, 183.5 Å³ per formula unit, energy above the lowest 0 meV/atom; a = 5.256 Å, b = 5.272 Å, c = 26.497 Å
   Li: 4 F at 1.87–2.04 Å
   Mn: 6 F at 2.06–2.19 Å
   F: 1 to 3 Li at 1.87–2.04 Å, 1 to 2 Mn at 2.06–2.19 Å

c) P-1, 185.5 Å³ per formula unit, energy above the lowest 48 meV/atom; a = 5.046 Å, b = 5.375 Å, c = 7.561 Å, α = 70.9 °, β = 74.6 °, γ = 78.6 °
   Li: 5 F at 1.87–2.09 Å
   Mn: 6 to 7 F at 2.06–2.28 Å
   F: 1 to 3 Li at 1.87–2.09 Å, 2 Mn at 2.06–2.28 Å

# Mn6O7F5 polymorphs (±3 kcal/mol)

A) P1, 188.1 Å³ per formula unit, energy above the lowest 11.6 kcal/mol; a = 4.522 Å, b = 5.541 Å, c = 7.547 Å, α = 84.8 °, β = 88.5 °, γ = 88.1 °
   Mn: 3 to 4 O at 1.80–2.10 Å, 2 to 3 F at 1.91–2.22 Å, 0 to 1 Mn at 2.76–2.81 Å
   O: 3 Mn at 1.80–2.10 Å
   F: 3 Mn at 1.91–2.22 Å

B) P1, 184.4 Å³ per formula unit, energy above the lowest 16.3 kcal/mol; a = 4.449 Å, b = 5.535 Å, c = 14.983 Å, α = 90.6 °, β = 90.3 °, γ = 90.9 °
   Mn: 3 to 5 O at 1.79–2.07 Å, 1 to 3 F at 1.93–2.21 Å, 0 to 1 Mn at 2.82 Å
   O: 3 Mn at 1.79–2.07 Å
   F: 3 Mn at 1.93–2.21 Å

C) P1, 185.7 Å³ per formula unit, energy above the lowest 20.7 kcal/mol; a = 4.495 Å, b = 5.549 Å, c = 14.894 Å, α = 90.0 °, β = 91.4 °, γ = 90.9 °
   Mn: 2 to 4 O at 1.77–2.13 Å, 2 to 4 F at 1.89–2.29 Å
   O: 3 Mn at 1.77–2.13 Å
   F: 3 Mn at 1.89–2.29 Å

D) P1, 184.8 Å³ per formula unit, energy above the lowest 17.8 kcal/mol; a = 4.459 Å, b = 5.542 Å, c = 14.961 Å, α = 90.6 °, β = 91.4 °, γ = 90.2 °
   Mn: 2 to 4 O at 1.79–2.14 Å, 2 to 4 F at 1.92–2.26 Å
   O: 3 Mn at 1.79–2.14 Å
   F: 3 Mn at 1.92–2.26 Å

E) Cm, 193.7 Å³ per formula unit, energy above the lowest 0.0 kcal/mol; a = 9.121 Å, b = 6.153 Å, c = 7.766 Å, β = 117.3 °
   Mn: 2 to 5 O at 1.78–2.20 Å, 1 to 4 F at 1.86–2.43 Å
   O: 3 Mn at 1.78–2.20 Å
   F: 3 Mn at 1.86–2.43 Å

F) P1, 188.1 Å³ per formula unit, energy above the lowest 15.6 kcal/mol; a = 5.399 Å, b = 5.505 Å, c = 7.180 Å, α = 72.9 °, β = 72.4 °, γ = 71.5 °
   Mn: 2 to 4 O at 1.79–2.10 Å, 2 to 4 F at 1.93–2.23 Å, 0 to 1 Mn at 2.81 Å
   O: 3 Mn at 1.79–2.10 Å
   F: 3 Mn at 1.93–2.23 Å